Crystal structures (calculated, from a machine-learned potential, ±5 kJ/mol per atom)

### B17F27
Space group P-1 (No. 2), 88 atoms in the conventional cell
Cell: a = 7.194 Å, b = 12.903 Å, c = 13.219 Å, α = 69.52 °, β = 79.98 °, γ = 81.02 °
B ×2; neighbours 2 F at 1.30 Å, 1 B at 1.85 Å
B ×2; neighbours 5 B at 1.65–1.85 Å
B ×2; neighbours 2 F at 1.32–1.34 Å, 2 B at 1.78–1.86 Å
B ×2; neighbours 4 B at 1.65–1.86 Å
B ×2; neighbours 2 F at 1.31–1.32 Å, 1 B at 1.73 Å
B ×2; neighbours 2 F at 1.32 Å, 1 B at 1.71 Å
B ×2; neighbours 2 F at 1.31 Å, 1 B at 1.74 Å
B ×2; neighbours 2 F at 1.31 Å, 1 B at 1.71 Å
B ×2; neighbours 3 F at 1.31 Å
B ×2; neighbours 2 F at 1.31 Å, 1 B at 1.71 Å
B ×2; neighbours 2 F at 1.31 Å, 1 B at 1.73 Å
B ×2; neighbours 2 F at 1.32 Å, 1 B at 1.71 Å
B ×2; neighbours 2 F at 1.31–1.32 Å, 1 B at 1.72 Å
B ×2; neighbours 4 B at 1.65–1.88 Å
B ×2; neighbours 2 F at 1.32–1.34 Å, 2 B at 1.77–1.88 Å
B ×2; neighbours 5 B at 1.65–1.84 Å
B ×2; neighbours 2 F at 1.30 Å, 1 B at 1.84 Å
F ×2; neighbours 1 B at 1.31 Å
F ×2; neighbours 1 B at 1.32 Å
F ×2; neighbours 1 B at 1.31 Å
F ×2; neighbours 1 B at 1.31 Å
F ×2; neighbours 1 B at 1.32 Å
F ×2; neighbours 1 B at 1.32 Å
F ×2; neighbours 1 B at 1.32 Å
F ×2; neighbours 1 B at 1.31 Å
F ×2; neighbours 1 B at 1.32 Å
F ×2; neighbours 1 B at 1.34 Å
F ×2; neighbours 1 B at 1.30 Å
F ×2; neighbours 1 B at 1.30 Å
F ×2; neighbours 1 B at 1.30 Å
F ×2; neighbours 1 B at 1.34 Å
F ×2; neighbours 1 B at 1.32 Å
F ×2; neighbours 1 B at 1.31 Å
F ×2; neighbours 1 B at 1.32 Å
F ×2; neighbours 1 B at 1.32 Å
F ×2; neighbours 1 B at 1.32 Å
F ×2; neighbours 1 B at 1.31 Å
F ×2; neighbours 1 B at 1.31 Å
F ×2; neighbours 1 B at 1.32 Å
F ×2; neighbours 1 B at 1.31 Å
F ×2; neighbours 1 B at 1.30 Å
F ×2; neighbours 1 B at 1.31 Å
F ×2; neighbours 1 B at 1.31 Å
F ×2; neighbours 1 B at 1.31 Å
Volume 563.0 Å³ per formula unit, formation energy -9693 kJ/mol

---

### Gd2BO3F3
Space group P2_1/c (No. 14), 72 atoms in the conventional cell
Cell: a = 16.389 Å, b = 6.184 Å, c = 8.280 Å, β = 93.25 °
Gd ×4; neighbours 4 O at 2.34–2.37 Å, 5 F at 2.35–2.59 Å
Gd ×4; neighbours 6 F at 2.26–2.77 Å, 3 O at 2.34–2.46 Å
Gd ×4; neighbours 5 F at 2.26–2.42 Å, 4 O at 2.34–2.56 Å
Gd ×4; neighbours 2 F at 2.27–2.49 Å, 7 O at 2.32–2.61 Å
B ×4; neighbours 3 O at 1.37–1.39 Å
B ×4; neighbours 3 O at 1.37–1.39 Å
O ×4; neighbours 1 B at 1.39 Å, 3 Gd at 2.34–2.46 Å
O ×4; neighbours 1 B at 1.37 Å, 3 Gd at 2.34–2.59 Å
O ×4; neighbours 1 B at 1.37 Å, 3 Gd at 2.34–2.53 Å
O ×4; neighbours 1 B at 1.39 Å, 3 Gd at 2.32–2.53 Å
O ×4; neighbours 1 B at 1.37 Å, 3 Gd at 2.36–2.56 Å
O ×4; neighbours 1 B at 1.37 Å, 3 Gd at 2.35–2.61 Å
F ×4; neighbours 3 Gd at 2.31–2.37 Å
F ×4; neighbours 3 Gd at 2.27–2.59 Å
F ×4; neighbours 3 Gd at 2.28–2.42 Å
F ×4; neighbours 3 Gd at 2.35–2.54 Å
F ×4; neighbours 3 Gd at 2.26–2.58 Å
F ×4; neighbours 3 Gd at 2.26–2.77 Å
Volume 104.7 Å³ per formula unit, formation energy -3340 kJ/mol

---

### H51B40F3
Space group P1 (No. 1), 94 atoms in the conventional cell
Cell: a = 6.405 Å, b = 11.859 Å, c = 11.976 Å, α = 104.77 °, β = 91.46 °, γ = 91.32 °
B: neighbours 1 to 3 H at 1.18–1.38 Å, 2 to 5 B at 1.69–2.00 Å, 0 to 1 F at 1.33 Å
H: neighbours 1 to 2 B at 1.18–1.38 Å
F: neighbours 1 B at 1.33 Å
Volume 879.0 Å³ per formula unit, formation energy -840 kJ/mol

---

### KH4B6O2F6
Space group P-1 (No. 2), 76 atoms in the conventional cell
Cell: a = 8.362 Å, b = 8.531 Å, c = 12.608 Å, α = 99.27 °, β = 102.36 °, γ = 104.54 °
K ×2; neighbours 5 F at 2.64–3.25 Å, 3 O at 2.65–2.80 Å
K ×2; neighbours 3 O at 2.70–2.77 Å, 5 F at 2.70–3.32 Å
B ×2; neighbours 1 F at 1.38 Å, 5 B at 1.78–1.80 Å
B ×2; neighbours 1 F at 1.38 Å, 5 B at 1.78 Å
B ×2; neighbours 1 F at 1.37 Å, 5 B at 1.78–1.80 Å
B ×2; neighbours 1 F at 1.38 Å, 5 B at 1.78–1.80 Å
B ×2; neighbours 1 F at 1.38 Å, 5 B at 1.79 Å
B ×2; neighbours 1 F at 1.39 Å, 5 B at 1.78 Å
B ×2; neighbours 1 F at 1.38 Å, 5 B at 1.78 Å
B ×2; neighbours 1 F at 1.38 Å, 5 B at 1.79 Å
B ×2; neighbours 1 F at 1.38 Å, 5 B at 1.78–1.80 Å
B ×2; neighbours 1 F at 1.38 Å, 5 B at 1.78 Å
B ×2; neighbours 1 F at 1.37 Å, 5 B at 1.78 Å
B ×2; neighbours 1 F at 1.37 Å, 5 B at 1.78–1.80 Å
H ×2; neighbours 1 O at 0.96 Å
H ×2; neighbours 1 O at 0.96 Å
H ×2; neighbours 1 O at 0.97 Å
H ×2; neighbours 1 O at 0.96 Å
H ×2; neighbours 1 O at 0.96 Å
H ×2; neighbours 1 O at 0.96 Å
H ×2; neighbours 1 O at 0.97 Å
H ×2; neighbours 1 O at 0.96 Å
O ×2; neighbours 2 H at 0.96 Å, 1 K at 2.79 Å
O ×2; neighbours 2 H at 0.96 Å, 2 K at 2.65–2.80 Å
O ×2; neighbours 2 H at 0.96 Å, 2 K at 2.70–2.73 Å
O ×2; neighbours 2 H at 0.96 Å, 1 K at 2.77 Å
F ×2; neighbours 1 B at 1.38 Å, 2 K at 2.74–3.25 Å
F ×2; neighbours 1 B at 1.38 Å, 1 K at 2.75 Å
F ×2; neighbours 1 B at 1.37 Å
F ×2; neighbours 1 B at 1.38 Å, 1 K at 3.32 Å
F ×2; neighbours 1 B at 1.38 Å, 1 K at 3.07 Å
F ×2; neighbours 1 B at 1.39 Å, 1 K at 2.73 Å
F ×2; neighbours 1 B at 1.38 Å
F ×2; neighbours 1 B at 1.38 Å, 1 K at 2.87 Å
F ×2; neighbours 1 B at 1.38 Å
F ×2; neighbours 1 B at 1.38 Å, 1 K at 2.70 Å
F ×2; neighbours 1 B at 1.37 Å, 1 K at 2.65 Å
F ×2; neighbours 1 B at 1.37 Å, 1 K at 2.64 Å
Volume 207.0 Å³ per formula unit, formation energy -3143 kJ/mol

---

### KH2B6OF6
Space group P2_1/c (No. 14), 64 atoms in the conventional cell
Cell: a = 7.267 Å, b = 11.105 Å, c = 9.166 Å, β = 103.48 °
K ×4; neighbours 7 F at 2.59–3.34 Å, 2 O at 2.74 Å
B ×4; neighbours 1 F at 1.38 Å, 5 B at 1.78–1.80 Å
B ×4; neighbours 1 F at 1.37 Å, 5 B at 1.78 Å
B ×4; neighbours 1 F at 1.37 Å, 5 B at 1.77–1.80 Å
B ×4; neighbours 1 F at 1.38 Å, 5 B at 1.78–1.80 Å
B ×4; neighbours 1 F at 1.38 Å, 5 B at 1.78–1.80 Å
B ×4; neighbours 1 F at 1.38 Å, 5 B at 1.77–1.80 Å
H ×4; neighbours 1 O at 0.97 Å
H ×4; neighbours 1 O at 0.96 Å
O ×4; neighbours 2 H at 0.96 Å, 2 K at 2.74 Å
F ×4; neighbours 1 B at 1.38 Å, 2 K at 2.81–3.00 Å
F ×4; neighbours 1 B at 1.37 Å, 1 K at 2.73 Å
F ×4; neighbours 1 B at 1.37 Å, 1 K at 2.59 Å
F ×4; neighbours 1 B at 1.38 Å, 1 K at 3.20 Å
F ×4; neighbours 1 B at 1.38 Å, 1 K at 3.34 Å
F ×4; neighbours 1 B at 1.38 Å, 1 K at 2.74 Å
Volume 179.8 Å³ per formula unit, formation energy -2823 kJ/mol

---

### Mg3H9B2SO13F
Space group P2_1/c (No. 14), 116 atoms in the conventional cell
Cell: a = 12.043 Å, b = 11.429 Å, c = 8.296 Å, β = 90.11 °
Mg ×4; neighbours 4 O at 1.98–2.04 Å, 1 F at 1.99 Å
Mg ×4; neighbours 1 F at 1.95 Å, 4 O at 2.03–2.09 Å
Mg ×4; neighbours 1 F at 1.97 Å, 4 O at 2.02–2.06 Å
B ×4; neighbours 3 O at 1.34–1.39 Å
B ×4; neighbours 3 O at 1.34–1.40 Å
H ×4; neighbours 1 H at 0.74 Å
H ×4; neighbours 1 H at 0.74 Å
H ×4; neighbours 1 O at 0.99 Å
H ×4; neighbours 1 O at 0.99 Å
H ×4; neighbours 1 O at 1.00 Å
H ×4; neighbours 1 O at 1.01 Å
H ×4; neighbours 1 O at 0.98 Å
H ×4; neighbours 1 O at 0.98 Å
H ×4; neighbours 1 O at 1.03 Å
S ×4; neighbours 4 O at 1.46–1.49 Å
O ×4; neighbours 1 S at 1.47 Å
O ×4; neighbours 1 S at 1.46 Å
O ×4; neighbours 1 S at 1.49 Å
O ×4; neighbours 1 S at 1.48 Å, 1 Mg at 1.98 Å
O ×4; neighbours 1 B at 1.34 Å, 2 Mg at 2.04 Å
O ×4; neighbours 1 B at 1.34 Å, 2 Mg at 2.02–2.06 Å
O ×4; neighbours 1 H at 1.03 Å, 1 Mg at 2.09 Å
O ×4; neighbours 1 Mg at 2.02 Å
O ×4; neighbours 1 H at 0.99 Å, 1 B at 1.39 Å, 1 Mg at 2.03 Å
O ×4; neighbours 1 H at 0.99 Å, 1 B at 1.40 Å, 1 Mg at 2.04 Å
O ×4; neighbours 2 H at 0.98 Å, 1 Mg at 1.98 Å
O ×4; neighbours 1 H at 1.01 Å, 1 B at 1.39 Å, 1 Mg at 2.04 Å
O ×4; neighbours 1 H at 1.00 Å, 1 B at 1.40 Å, 1 Mg at 2.04 Å
F ×4; neighbours 3 Mg at 1.95–1.99 Å
Volume 285.5 Å³ per formula unit, formation energy -4783 kJ/mol

---

### Mg3H9B2SO13F
Space group P2_1/c (No. 14), 116 atoms in the conventional cell
Cell: a = 11.374 Å, b = 8.181 Å, c = 16.525 Å, β = 131.95 °
Mg ×4; neighbours 4 O at 1.96–2.08 Å, 1 F at 1.99 Å
Mg ×4; neighbours 1 F at 1.95 Å, 4 O at 1.95–2.09 Å
Mg ×4; neighbours 1 F at 1.94 Å, 4 O at 2.00–2.09 Å
B ×4; neighbours 3 O at 1.34–1.39 Å
B ×4; neighbours 3 O at 1.34–1.41 Å
H ×4; neighbours 1 O at 0.97 Å
H ×4; neighbours 1 O at 0.96 Å
H ×4; neighbours 1 O at 1.00 Å
H ×4; neighbours 1 O at 0.99 Å
H ×4; neighbours 1 O at 1.00 Å
H ×4; neighbours 1 O at 1.01 Å
H ×4; neighbours 1 O at 1.01 Å
H ×4; neighbours 1 O at 0.97 Å
H ×4; neighbours 1 O at 1.01 Å
S ×4; neighbours 4 O at 1.46–1.49 Å
O ×4; neighbours 1 S at 1.47 Å
O ×4; neighbours 1 S at 1.46 Å
O ×4; neighbours 1 S at 1.49 Å
O ×4; neighbours 1 S at 1.48 Å, 1 Mg at 1.96 Å
O ×4; neighbours 1 B at 1.34 Å, 2 Mg at 2.08 Å
O ×4; neighbours 1 B at 1.34 Å, 2 Mg at 2.05–2.09 Å
O ×4; neighbours 1 H at 0.96 Å, 1 Mg at 1.95 Å
O ×4; neighbours 2 H at 0.97–1.01 Å, 1 Mg at 2.01 Å
O ×4; neighbours 1 H at 1.00 Å, 1 B at 1.39 Å, 1 Mg at 2.06 Å
O ×4; neighbours 1 H at 0.99 Å, 1 B at 1.41 Å, 1 Mg at 2.06 Å
O ×4; neighbours 2 H at 0.97–1.01 Å, 1 Mg at 1.98 Å
O ×4; neighbours 1 H at 1.01 Å, 1 B at 1.38 Å, 1 Mg at 2.00 Å
O ×4; neighbours 1 H at 1.00 Å, 1 B at 1.39 Å, 1 Mg at 2.02 Å
F ×4; neighbours 3 Mg at 1.94–1.99 Å
Volume 285.9 Å³ per formula unit, formation energy -5414 kJ/mol

---

### H5BN2F4
Space group C2/c (No. 15), 96 atoms in the conventional cell
Cell: a = 13.604 Å, b = 5.393 Å, c = 11.756 Å, β = 113.46 °
B ×8; neighbours 4 F at 1.39 Å
H ×8; neighbours 1 N at 1.02 Å
H ×8; neighbours 1 N at 1.02 Å
H ×8; neighbours 1 N at 1.04 Å
H ×8; neighbours 1 N at 1.02 Å
H ×8; neighbours 1 N at 1.02 Å
N ×8; neighbours 3 H at 1.02–1.04 Å, 1 N at 1.44 Å
N ×8; neighbours 2 H at 1.02 Å, 1 N at 1.44 Å
F ×8; neighbours 1 B at 1.39 Å
F ×8; neighbours 1 B at 1.40 Å
F ×8; neighbours 1 B at 1.40 Å
F ×8; neighbours 1 B at 1.39 Å
Volume 98.9 Å³ per formula unit, formation energy -1724 kJ/mol